## Crystal structure (calculated, machine-learned potential, ±5 kJ/mol per atom)

### LiMnH2P2O8
Space group P2_12_12 (No. 18), 28 atoms in the conventional cell
Cell: a = 6.862 Å, b = 7.679 Å, c = 5.229 Å
Li ×2 at 0.0000 0.0000 0.0596; neighbours 6 O at 1.99–2.46 Å
Mn ×2 at 0.0000 0.5000 0.7635; neighbours 6 O at 1.90–2.21 Å
P ×4 at 0.7181 0.8556 0.7348; neighbours 4 O at 1.52–1.57 Å
H ×4 at 0.4989 0.3005 0.5571; neighbours 1 O at 1.00 Å
O ×4 at 0.4450 0.2886 0.7339; neighbours 1 H at 1.00 Å, 1 P at 1.57 Å, 1 Li at 1.99 Å
O ×4 at 0.9223 0.7791 0.7344; neighbours 1 P at 1.52 Å, 1 Mn at 2.21 Å, 1 Li at 2.46 Å
O ×4 at 0.3082 0.0363 0.4939; neighbours 1 P at 1.52 Å, 1 Mn at 1.90 Å
O ×4 at 0.1977 0.5389 0.0186; neighbours 1 P at 1.53 Å, 1 Mn at 1.93 Å, 1 Li at 2.14 Å
Volume 137.8 Å³ per formula unit, formation energy -2956 kJ/mol